## Relaxed crystal structures (computed, ±3 kJ/mol per atom)

### Na2LiGaF6
Space group Fm-3m (No. 225), 40 atoms in the conventional cell
Cell: a = 7.620 Å
Na ×8 at 0.2500 0.7500 0.7500
Li ×4 at 0.0000 0.0000 0.5000
Ga ×4 at 0.5000 0.0000 0.5000
F ×24 at 0.0000 0.0000 0.2447
Volume 110.6 Å³ per formula unit, formation energy -2936 kJ/mol
Same arrangement of atoms: K2TlSbF6, K2AgSbI6, Sr2FeNbO6, Rb2LiAuCl6

### LiGaPO4F
Space group P-1 (No. 2), 16 atoms in the conventional cell
Cell: a = 5.071 Å, b = 5.200 Å, c = 7.113 Å, α = 107.04 °, β = 108.53 °, γ = 98.37 °
Li ×2 at 0.2730 0.1211 0.6969
Ga ×1 at 0.0000 0.5000 0.5000
Ga ×1 at 0.0000 0.5000 0.0000
P ×2 at 0.3217 0.1437 0.2613
O ×2 at 0.6328 0.2609 0.4240
O ×2 at 0.3074 0.8362 0.1548
O ×2 at 0.2550 0.2900 0.1033
O ×2 at 0.1140 0.1652 0.3821
F ×2 at 0.1271 0.4341 0.7635
Volume 82.0 Å³ per formula unit, formation energy -2053 kJ/mol

### LiGa3P2O11F3
Space group P2_1 (No. 4), 40 atoms in the conventional cell
Cell: a = 7.410 Å, b = 8.351 Å, c = 7.834 Å, β = 101.56 °
Li ×2 at 0.4347 0.6387 0.3291
Ga ×2 at 0.7524 0.4931 0.0119
Ga ×2 at 0.8596 0.2312 0.3429
Ga ×2 at 0.6720 0.7602 0.6607
P ×2 at 0.9307 0.0458 0.6901
P ×2 at 0.5665 0.9604 0.3081
O ×2 at 0.9458 0.6063 0.1425
O ×2 at 0.5714 0.3927 0.8488
O ×2 at 0.8502 0.1896 0.5787
O ×2 at 0.6237 0.8108 0.4190
O ×2 at 0.7267 0.0455 0.2540
O ×2 at 0.7607 0.9619 0.7384
O ×2 at 0.9546 0.4251 0.8504
O ×2 at 0.5886 0.4890 0.1981
O ×2 at 0.9659 0.4339 0.4087
O ×2 at 0.5298 0.5761 0.5847
O ×2 at 0.5990 0.3593 0.2955
F ×2 at 0.8416 0.2918 0.1014
F ×2 at 0.6801 0.6917 0.8980
F ×2 at 0.8989 0.6542 0.6659
Volume 237.5 Å³ per formula unit, formation energy -3986 kJ/mol

### Li4Ga4P4O17F3
Space group P1 (No. 1), 32 atoms in the conventional cell
Cell: a = 6.686 Å, b = 7.339 Å, c = 7.507 Å, α = 116.55 °, β = 91.03 °, γ = 90.76 °
Li ×1 at 0.3483 0.9230 0.7460
Li ×1 at 0.8475 0.4274 0.2233
Li ×1 at 0.1789 0.5277 0.8210
Li ×1 at 0.6494 0.0753 0.2711
Ga ×1 at 0.9986 0.9990 0.9961
Ga ×1 at 0.4984 0.5031 0.5006
Ga ×1 at 0.2520 0.7572 0.2532
Ga ×1 at 0.7484 0.2467 0.7449
P ×1 at 0.3955 0.2851 0.0394
P ×1 at 0.8956 0.7851 0.5410
P ×1 at 0.1005 0.2231 0.4512
P ×1 at 0.6077 0.7137 0.9589
O ×1 at 0.2638 0.1085 0.0298
O ×1 at 0.7661 0.6049 0.5268
O ×1 at 0.2310 0.4032 0.4697
O ×1 at 0.7342 0.8938 0.9693
O ×1 at 0.5493 0.3435 0.2136
O ×1 at 0.0500 0.8513 0.7150
O ×1 at 0.9432 0.1685 0.2791
O ×1 at 0.4486 0.6537 0.7883
O ×1 at 0.2741 0.4676 0.0584
O ×1 at 0.7663 0.9628 0.5630
O ×1 at 0.2254 0.0408 0.4165
O ×1 at 0.7308 0.5313 0.9305
O ×1 at 0.5010 0.1900 0.8392
O ×1 at 0.0043 0.6934 0.3417
O ×1 at 0.9963 0.3040 0.6524
O ×1 at 0.5038 0.8066 0.1604
O ×1 at 0.3900 0.7344 0.4730
F ×1 at 0.8952 0.2266 0.9611
F ×1 at 0.1050 0.7744 0.0333
F ×1 at 0.6008 0.2742 0.5321
Volume 329.4 Å³ per formula unit, formation energy -7870 kJ/mol

## Relaxed crystal structures (±0.03 eV/atom)

Rb2LiGaF6
Space group Fm-3m (No. 225), 40 atoms in the conventional cell
Cell: a = 8.101 Å
Rb ×8 at 0.2500 0.7500 0.2500; neighbours 12 F at 2.87 Å
Li ×4 at 0.0000 0.0000 0.0000; neighbours 6 F at 2.15 Å
Ga ×4 at 0.0000 0.0000 0.5000; neighbours 6 F at 1.90 Å
F ×24 at 0.0000 0.5000 0.2346; neighbours 1 Ga at 1.90 Å, 1 Li at 2.15 Å, 4 Rb at 2.87 Å
Volume 132.9 Å³ per formula unit, formation energy -3.116 eV/atom
Same arrangement of atoms: Cs2AgNdI6, Rb2KTbCl6, Cs2InAsBr6, MgPb2ReO6

---

LiTl2GaF6
Space group Fm-3m (No. 225), 40 atoms in the conventional cell
Cell: a = 8.174 Å
Li ×4 at 0.0000 0.0000 0.0000; neighbours 6 F at 2.18 Å
Tl ×8 at 0.7500 0.7500 0.2500; neighbours 12 F at 2.89 Å
Ga ×4 at 0.0000 0.0000 0.5000; neighbours 6 F at 1.90 Å
F ×24 at 0.7330 0.0000 0.0000; neighbours 1 Ga at 1.90 Å, 1 Li at 2.18 Å, 4 Tl at 2.89 Å
Volume 136.5 Å³ per formula unit, formation energy -2.548 eV/atom
Same arrangement of atoms: NiLa2ReO6, Ba2CoReO6, Rb2NaYBr6, Ca2ScNbO6

---

Na2MgGaF7
Space group Imma (No. 74), 44 atoms in the conventional cell
Cell: a = 7.086 Å, b = 10.108 Å, c = 7.367 Å
Na ×4 at 0.5000 0.5000 0.0000; neighbours 8 F at 2.20–2.76 Å
Na ×4 at 0.2500 0.2500 0.2500; neighbours 8 F at 2.41–2.73 Å
Mg ×4 at 0.2500 0.2500 0.7500; neighbours 6 F at 1.92–1.96 Å
Ga ×4 at 0.5000 0.5000 0.5000; neighbours 6 F at 1.87–1.91 Å
F ×8 at 0.5000 0.4103 0.2726; neighbours 1 Ga at 1.91 Å, 3 Na at 2.20–2.41 Å
F ×16 at 0.1943 0.8849 0.0670; neighbours 1 Ga at 1.87 Å, 1 Mg at 1.96 Å, 2 Na at 2.51–2.73 Å
F ×4 at 0.5000 0.7500 0.1497; neighbours 2 Mg at 1.92 Å, 2 Na at 2.76 Å
Volume 131.9 Å³ per formula unit, formation energy -3.278 eV/atom

---

Na2MnGaF7
Space group P3_121 (No. 152), 66 atoms in the conventional cell
Cell: a = 7.349 Å, c = 18.040 Å
Na ×6 at 0.5064 0.8962 0.1641; neighbours 7 F at 2.27–2.67 Å
Na ×3 at 0.8647 0.0000 0.8333; neighbours 6 F at 2.35–2.67 Å
Na ×3 at 0.8330 0.0000 0.3333; neighbours 8 F at 2.13–2.83 Å
Mn ×6 at 0.4948 0.8335 0.6729; neighbours 6 F at 2.06–2.11 Å
Ga ×3 at 0.3151 0.0000 0.8333; neighbours 6 F at 1.85–1.89 Å
Ga ×3 at 0.3314 0.0000 0.3333; neighbours 6 F at 1.88 Å
F ×6 at 0.4254 0.0431 0.6211; neighbours 2 Mn at 2.07 Å, 2 Na at 2.45–2.83 Å
F ×6 at 0.2375 0.1866 0.3623; neighbours 1 Ga at 1.89 Å, 1 Mn at 2.11 Å, 2 Na at 2.57–2.63 Å
F ×6 at 0.3748 0.0834 0.2325; neighbours 1 Ga at 1.89 Å, 3 Na at 2.27–2.67 Å
F ×6 at 0.4253 0.8122 0.3080; neighbours 1 Ga at 1.88 Å, 1 Mn at 2.09 Å, 2 Na at 2.64–2.67 Å
F ×6 at 0.7787 0.2011 0.1000; neighbours 1 Ga at 1.85 Å, 1 Mn at 2.06 Å, 1 Na at 2.42 Å
F ×6 at 0.7963 0.9429 0.4495; neighbours 1 Ga at 1.88 Å, 3 Na at 2.13–2.41 Å
F ×6 at 0.5694 0.4235 0.5495; neighbours 1 Ga at 1.89 Å, 1 Mn at 2.08 Å, 1 Na at 2.65 Å
Volume 140.6 Å³ per formula unit, formation energy -3.017 eV/atom
Same arrangement of atoms: Na2MnCrF7

---

Sr2MnGaO5F
Space group Pmmm (No. 47), 10 atoms in the conventional cell
Cell: a = 3.798 Å, b = 3.870 Å, c = 7.676 Å
Sr ×2 at 0.5000 0.0000 0.2611; neighbours 10 O at 2.64–2.79 Å, 2 F at 2.76 Å
Mn ×1 at 0.0000 0.5000 0.5000; neighbours 6 O at 1.88–1.94 Å
Ga ×1 at 0.0000 0.5000 0.0000; neighbours 4 O at 1.90–1.95 Å, 2 F at 1.94 Å
O ×1 at 0.5000 0.5000 0.5000; neighbours 2 Mn at 1.90 Å, 4 Sr at 2.67 Å
O ×1 at 0.0000 0.0000 0.5000; neighbours 2 Mn at 1.94 Å, 4 Sr at 2.64 Å
O ×2 at 0.0000 0.5000 0.2545; neighbours 1 Mn at 1.88 Å, 1 Ga at 1.95 Å, 4 Sr at 2.71 Å
O ×1 at 0.5000 0.5000 0.0000; neighbours 2 Ga at 1.90 Å, 4 Sr at 2.79 Å
F ×1 at 0.0000 0.0000 0.0000; neighbours 2 Ga at 1.94 Å, 4 Sr at 2.76 Å
Volume 112.8 Å³ per formula unit, formation energy -2.723 eV/atom

---

Ga2P2N2O8F3
Space group Pna2_1 (No. 33), 68 atoms in the conventional cell
Cell: a = 12.495 Å, b = 6.708 Å, c = 10.234 Å
Ga ×4 at 0.3893 0.5500 0.1463; neighbours 3 O at 1.85–1.88 Å, 2 F at 1.90 Å
Ga ×4 at 0.2539 0.2476 0.3895; neighbours 4 O at 1.90–1.98 Å, 2 F at 1.93–1.97 Å
P ×4 at 0.1940 0.4861 0.6441; neighbours 3 O at 1.49–1.52 Å, 1 F at 1.57 Å
P ×4 at 0.5012 0.3394 0.3864; neighbours 4 O at 1.52–1.55 Å
N ×4 at 0.3978 0.8223 0.5686
N ×4 at 0.9467 0.3865 0.8441; neighbours 1 O at 1.07 Å
O ×4 at 0.2580 0.4465 0.5235; neighbours 1 P at 1.49 Å, 1 Ga at 1.91 Å
O ×4 at 0.2611 0.5500 0.7573; neighbours 1 P at 1.49 Å, 1 Ga at 1.90 Å
O ×4 at 0.4916 0.4771 0.2677; neighbours 1 P at 1.53 Å, 1 Ga at 1.85 Å
O ×4 at 0.8919 0.3234 0.7752; neighbours 1 N at 1.07 Å
O ×4 at 0.5183 0.4738 0.5053; neighbours 1 P at 1.53 Å, 1 Ga at 1.85 Å
O ×4 at 0.1133 0.3254 0.6799; neighbours 1 P at 1.52 Å, 1 Ga at 1.88 Å
O ×4 at 0.4041 0.2045 0.3998; neighbours 1 P at 1.52 Å, 1 Ga at 1.90 Å
O ×4 at 0.0989 0.3020 0.3704; neighbours 1 P at 1.55 Å, 1 Ga at 1.98 Å
F ×4 at 0.2778 0.4599 0.2593; neighbours 2 Ga at 1.91–1.97 Å
F ×4 at 0.2247 0.0515 0.5228; neighbours 2 Ga at 1.90–1.93 Å
F ×4 at 0.3791 0.1680 0.1073; neighbours 1 P at 1.57 Å
Volume 214.5 Å³ per formula unit, formation energy -1.755 eV/atom

---

Na3GaF6
Space group Fm-3m (No. 225), 40 atoms in the conventional cell
Cell: a = 8.006 Å
Na ×8 at 0.2500 0.2500 0.2500; neighbours 12 F at 2.83 Å
Na ×4 at 0.0000 0.0000 0.0000; neighbours 6 F at 2.14 Å
Ga ×4 at 0.0000 0.0000 0.5000; neighbours 6 F at 1.87 Å
F ×24 at 0.7331 0.0000 0.0000; neighbours 1 Ga at 1.87 Å, 5 Na at 2.14–2.83 Å
Volume 128.3 Å³ per formula unit, formation energy -2.970 eV/atom
Same arrangement of atoms: K3InI6, Cs3GdCl6, Ca3MoO6, K3BiF6

---

Na5Ga3F14
Space group P2_1/c (No. 14), 44 atoms in the conventional cell
Cell: a = 7.230 Å, b = 7.150 Å, c = 12.508 Å, β = 124.52 °
Na ×4 at 0.9882 0.2390 0.2623; neighbours 7 F at 2.25–2.90 Å
Na ×4 at 0.4920 0.1948 0.7515; neighbours 7 F at 2.22–2.73 Å
Na ×2 at 0.0000 0.5000 0.5000; neighbours 8 F at 2.39–2.86 Å
Ga ×2 at 0.0000 0.5000 0.0000; neighbours 6 F at 1.86–1.90 Å
Ga ×2 at 0.5000 0.5000 0.0000; neighbours 6 F at 1.84–1.89 Å
Ga ×2 at 0.5000 0.5000 0.5000; neighbours 6 F at 1.86–1.93 Å
F ×4 at 0.4872 0.7472 0.0494; neighbours 2 Ga at 1.89–1.93 Å, 1 Na at 2.44 Å
F ×4 at 0.1082 0.1581 0.6417; neighbours 1 Ga at 1.86 Å, 3 Na at 2.25–2.86 Å
F ×4 at 0.4550 0.4338 0.6277; neighbours 1 Ga at 1.86 Å, 3 Na at 2.22–2.76 Å
F ×4 at 0.7473 0.9250 0.4995; neighbours 2 Ga at 1.87–1.90 Å, 2 Na at 2.73 Å
F ×4 at 0.8545 0.2930 0.8924; neighbours 1 Ga at 1.87 Å, 3 Na at 2.29–2.39 Å
F ×4 at 0.1869 0.9991 0.8839; neighbours 1 Ga at 1.87 Å, 3 Na at 2.28–2.48 Å
F ×4 at 0.3114 0.5547 0.8260; neighbours 1 Ga at 1.84 Å, 3 Na at 2.32–2.90 Å
Volume 266.4 Å³ per formula unit, formation energy -3.033 eV/atom